## Crystal structures (computed, ±0.05 eV per atom)

### KFeAs2
Space group I-4m2 (No. 119), 8 atoms in the conventional cell
Cell: a = 4.027 Å, c = 11.992 Å
K ×2 at 0.5000 0.5000 0.0000; neighbours 10 As at 3.47–4.01 Å, 4 Fe at 3.61 Å, 4 K at 4.03 Å
Fe ×2 at 0.5000 0.0000 0.7500; neighbours 4 As at 2.25 Å, 4 K at 3.61 Å
As ×4 at 0.5000 0.5000 0.6659; neighbours 2 Fe at 2.25 Å, 5 K at 3.47–4.01 Å
Volume 97.2 Å³ per formula unit, formation energy -0.14 eV per formula unit

---

### LaFe2AsN
Space group Cmcm (No. 63), 20 atoms in the conventional cell
Cell: a = 3.819 Å, b = 11.062 Å, c = 7.101 Å
La ×4 at 0.5000 0.4554 0.2500; neighbours 4 N at 2.65 Å, 3 As at 3.05–3.13 Å
Fe ×8 at 0.5000 0.1645 0.4424; neighbours 1 N at 1.86 Å, 3 As at 2.46 Å
As ×4 at 0.0000 0.2314 0.2500; neighbours 6 Fe at 2.46 Å, 3 La at 3.05–3.13 Å
N ×4 at 0.5000 0.0000 0.5000; neighbours 2 Fe at 1.86 Å, 4 La at 2.65 Å
Volume 75.0 Å³ per formula unit, formation energy -3.73 eV per formula unit

---

### LaFeAsO
Space group P4/nmm (No. 129), 8 atoms in the conventional cell, origin choice 2
Cell: a = 4.021 Å, c = 8.661 Å
La ×2 at 0.7500 0.7500 0.8573; neighbours 4 O at 2.36 Å, 4 As at 3.36 Å, 4 Fe at 3.69 Å
Fe ×2 at 0.7500 0.2500 0.5000; neighbours 4 As at 2.40 Å, 4 Fe at 2.84 Å, 4 La at 3.69 Å
As ×2 at 0.7500 0.7500 0.3495; neighbours 4 Fe at 2.40 Å, 4 La at 3.36 Å
O ×2 at 0.7500 0.2500 0.0000; neighbours 4 La at 2.36 Å
Volume 70.0 Å³ per formula unit, formation energy -7.88 eV per formula unit

---

### La4FeRu3As4O4
Space group P-42m (No. 111), 16 atoms in the conventional cell
Cell: a = 5.773 Å, c = 8.508 Å
La ×4 at 0.2503 0.2503 0.3583; neighbours 4 O at 2.37 Å, 4 As at 3.36–3.40 Å, 3 Ru at 3.67 Å, 1 Fe at 3.67 Å
Fe ×1 at 0.0000 0.0000 0.0000; neighbours 4 As at 2.39 Å, 4 Ru at 2.89 Å, 4 La at 3.67 Å
As ×4 at 0.2464 0.2464 0.8487; neighbours 1 Fe at 2.39 Å, 3 Ru at 2.41–2.44 Å, 4 La at 3.36–3.40 Å
Ru ×1 at 0.5000 0.5000 0.0000; neighbours 4 As at 2.44 Å, 4 Ru at 2.89 Å, 4 La at 3.67 Å
Ru ×2 at 0.5000 0.0000 0.0000; neighbours 4 As at 2.41 Å, 2 Ru at 2.89 Å, 2 Fe at 2.89 Å, 4 La at 3.67 Å
O ×1 at 0.0000 0.0000 0.5000; neighbours 4 La at 2.37 Å
O ×1 at 0.5000 0.5000 0.5000; neighbours 4 La at 2.37 Å
O ×2 at 0.0000 0.5000 0.5000; neighbours 4 La at 2.37 Å
Volume 283.6 Å³ per formula unit, formation energy -32.39 eV per formula unit

---

### La4FeRu3As4O4
Space group P-4m2 (No. 115), 16 atoms in the conventional cell
Cell: a = 4.083 Å, c = 17.037 Å
La ×2 at 0.5000 0.0000 0.1793; neighbours 4 O at 2.37 Å, 4 As at 3.39 Å, 2 Fe at 3.67 Å, 2 Ru at 3.67 Å
La ×2 at 0.5000 0.0000 0.6792; neighbours 4 O at 2.37 Å, 4 As at 3.37 Å, 4 Ru at 3.67 Å
Fe ×1 at 0.5000 0.5000 0.0000; neighbours 4 As at 2.41 Å, 4 Ru at 2.89 Å, 4 La at 3.67 Å
As ×2 at 0.5000 0.0000 0.9247; neighbours 2 Fe at 2.41 Å, 2 Ru at 2.41 Å, 4 La at 3.39 Å
As ×2 at 0.5000 0.0000 0.4233; neighbours 4 Ru at 2.42 Å, 4 La at 3.37 Å
Ru ×1 at 0.5000 0.5000 0.5000; neighbours 4 As at 2.42 Å, 4 Ru at 2.89 Å, 4 La at 3.67 Å
Ru ×1 at 0.0000 0.0000 0.0000; neighbours 4 As at 2.41 Å, 4 Fe at 2.89 Å, 4 La at 3.67 Å
Ru ×1 at 0.0000 0.0000 0.5000; neighbours 4 As at 2.42 Å, 4 Ru at 2.89 Å, 4 La at 3.67 Å
O ×2 at 0.5000 0.5000 0.7500; neighbours 4 La at 2.37 Å
O ×2 at 0.0000 0.0000 0.7503; neighbours 4 La at 2.37 Å
Volume 284.0 Å³ per formula unit, formation energy -32.39 eV per formula unit

---

### La3YFe4As4O4
Space group Pmm2 (No. 25), 16 atoms in the conventional cell
Cell: a = 3.988 Å, b = 7.973 Å, c = 8.557 Å
La ×1 at 0.0000 0.5000 0.1462; neighbours 4 O at 2.36–2.38 Å, 4 As at 3.30 Å, 4 Fe at 3.61 Å
La ×2 at 0.5000 0.7531 0.8591; neighbours 4 O at 2.35–2.37 Å, 4 As at 3.32–3.35 Å, 4 Fe at 3.68 Å
Y ×1 at 0.0000 0.0000 0.1330; neighbours 4 O at 2.22–2.24 Å, 4 As at 3.34 Å, 4 Fe at 3.69 Å
Fe ×2 at 0.0000 0.7509 0.4967; neighbours 4 As at 2.38 Å, 4 Fe at 2.81 Å, 3 La at 3.61–3.69 Å, 1 Y at 3.69 Å
Fe ×1 at 0.5000 0.0000 0.4957; neighbours 4 As at 2.37–2.40 Å, 4 Fe at 2.81 Å, 2 La at 3.68 Å, 2 Y at 3.69 Å
Fe ×1 at 0.5000 0.5000 0.4979; neighbours 4 As at 2.38 Å, 4 Fe at 2.82 Å, 4 La at 3.61–3.69 Å
As ×1 at 0.0000 0.0000 0.6508; neighbours 4 Fe at 2.38 Å, 4 La at 3.32 Å
As ×1 at 0.0000 0.5000 0.6507; neighbours 4 Fe at 2.38 Å, 4 La at 3.35 Å
As ×2 at 0.5000 0.7513 0.3442; neighbours 4 Fe at 2.37–2.40 Å, 2 La at 3.30 Å, 2 Y at 3.34 Å
O ×2 at 0.0000 0.7576 0.0063; neighbours 1 Y at 2.22 Å, 3 La at 2.36–2.38 Å
O ×1 at 0.5000 0.0000 0.0137; neighbours 2 Y at 2.24 Å, 2 La at 2.37 Å
O ×1 at 0.5000 0.5000 0.9993; neighbours 4 La at 2.35 Å
Volume 272.1 Å³ per formula unit, formation energy -31.58 eV per formula unit